# Relaxed crystal structures (calculated, ±3 kJ/mol per atom)

TaP2NCl12
Space group C2/c (No. 15), 64 atoms in the conventional cell
Cell: a = 13.328 Å, b = 8.467 Å, c = 14.893 Å, β = 104.45 °
Ta ×4 at 0.0000 0.0000 0.0000; neighbours 6 Cl at 2.35 Å
P ×8 at 0.1135 0.5755 0.7713; neighbours 1 N at 1.55 Å, 3 Cl at 1.95–1.96 Å
N ×4 at 0.0000 0.3660 0.2500; neighbours 2 P at 1.55 Å
Cl ×8 at 0.8676 0.6375 0.1748; neighbours 1 P at 1.96 Å
Cl ×8 at 0.1680 0.4299 0.1607; neighbours 1 P at 1.96 Å
Cl ×8 at 0.3373 0.4415 0.0274; neighbours 1 Ta at 2.36 Å
Cl ×8 at 0.4275 0.4800 0.8399; neighbours 1 Ta at 2.35 Å
Cl ×8 at 0.2039 0.2824 0.3581; neighbours 1 P at 1.95 Å
Cl ×8 at 0.0396 0.7290 0.0077; neighbours 1 Ta at 2.35 Å
Volume 406.8 Å³ per formula unit, formation energy -1662 kJ/mol

---

ZrP2NCl11
Space group Cmce (No. 64), 120 atoms in the conventional cell
Cell: a = 18.035 Å, b = 11.171 Å, c = 15.263 Å
Zr ×8 at 0.0000 0.6502 0.4254; neighbours 6 Cl at 2.37–2.63 Å
P ×16 at 0.3041 0.5046 0.3189; neighbours 1 N at 1.56 Å, 3 Cl at 1.95 Å
N ×8 at 0.7500 0.4411 0.7500; neighbours 2 P at 1.56 Å
Cl ×16 at 0.8831 0.5927 0.7674; neighbours 1 P at 1.96 Å
Cl ×8 at 0.0000 0.0846 0.9109; neighbours 2 Zr at 2.61–2.63 Å
Cl ×16 at 0.3517 0.3667 0.6152; neighbours 1 P at 1.95 Å
Cl ×16 at 0.2546 0.4023 0.4054; neighbours 1 P at 1.96 Å
Cl ×8 at 0.0000 0.1666 0.2308; neighbours 1 Zr at 2.39 Å
Cl ×16 at 0.1344 0.3570 0.5685; neighbours 1 Zr at 2.43 Å
Cl ×8 at 0.0000 0.3557 0.0355; neighbours 1 Zr at 2.37 Å
Volume 384.4 Å³ per formula unit, formation energy -1773 kJ/mol

---

PdN2Cl2
Space group C2/m (No. 12), 10 atoms in the conventional cell
Cell: a = 10.237 Å, b = 3.218 Å, c = 5.275 Å, β = 111.94 °
Pd ×2 at 0.5000 0.5000 0.0000; neighbours 4 N at 2.01 Å
N ×4 at 0.4465 0.0000 0.1691; neighbours 1 Cl at 1.63 Å, 2 Pd at 2.01 Å
Cl ×4 at 0.6590 0.0000 0.6626; neighbours 1 N at 1.63 Å
Volume 80.6 Å³ per formula unit, formation energy 424 kJ/mol

---

PdN2Cl4
Space group P1 (No. 1), 7 atoms in the conventional cell
Cell: a = 3.404 Å, b = 6.610 Å, c = 7.676 Å, α = 102.93 °, β = 91.93 °, γ = 90.31 °
Pd ×1 at 0.9986 0.0527 0.0509; neighbours 4 Cl at 2.30 Å
N ×1 at 0.0549 0.4518 0.8864; neighbours 1 Cl at 1.61 Å
N ×1 at 0.9602 0.8399 0.4785; neighbours 1 Cl at 1.61 Å
Cl ×1 at 0.0613 0.6676 0.3023; neighbours 1 N at 1.61 Å
Cl ×1 at 0.9269 0.3826 0.6783; neighbours 1 N at 1.61 Å
Cl ×1 at 0.5154 0.1738 0.2509; neighbours 2 Pd at 2.31 Å
Cl ×1 at 0.4828 0.9317 0.8526; neighbours 2 Pd at 2.30 Å
Volume 168.2 Å³ per formula unit, formation energy 456 kJ/mol